Relaxed crystal structures (calculated, from a machine-learned potential, ±0.03 eV/atom)

### Zn4CdS5
Space group P3m1 (No. 156), 20 atoms in the conventional cell
Cell: a = 3.865 Å, c = 31.883 Å
Zn ×1; neighbours 4 S at 2.34–2.36 Å
Zn ×1; neighbours 4 S at 2.34–2.36 Å
Zn ×1; neighbours 4 S at 2.34–2.36 Å
Zn ×1; neighbours 4 S at 2.34–2.36 Å
Zn ×1; neighbours 4 S at 2.33–2.35 Å
Zn ×1; neighbours 4 S at 2.33–2.35 Å
Zn ×1; neighbours 4 S at 2.34–2.36 Å
Zn ×1; neighbours 4 S at 2.34–2.36 Å
Cd ×1; neighbours 4 S at 2.47–2.51 Å
Cd ×1; neighbours 4 S at 2.47–2.51 Å
S ×1; neighbours 3 Zn at 2.36 Å, 1 Cd at 2.51 Å
S ×1; neighbours 3 Zn at 2.35 Å, 1 Cd at 2.51 Å
S ×1; neighbours 4 Zn at 2.34–2.35 Å
S ×1; neighbours 4 Zn at 2.34–2.36 Å
S ×1; neighbours 4 Zn at 2.34–2.36 Å
S ×1; neighbours 1 Zn at 2.33 Å, 3 Cd at 2.47 Å
S ×1; neighbours 1 Zn at 2.33 Å, 3 Cd at 2.47 Å
S ×1; neighbours 4 Zn at 2.34–2.36 Å
S ×1; neighbours 4 Zn at 2.34–2.36 Å
S ×1; neighbours 4 Zn at 2.34–2.36 Å
Volume 206.3 Å³ per formula unit, formation energy -0.979 eV/atom

### ZnCd3S4
Space group P-43m (No. 215), 8 atoms in the conventional cell
Cell: a = 5.716 Å
Zn ×1; neighbours 4 S at 2.36 Å
Cd ×3; neighbours 4 S at 2.52 Å
S ×4; neighbours 1 Zn at 2.36 Å, 3 Cd at 2.52 Å
Volume 186.8 Å³ per formula unit, formation energy -0.851 eV/atom